## Relaxed crystal structures (calculated, ±0.03 eV/atom)

Sr5W3O14
Space group Cc (No. 9), 88 atoms in the conventional cell
Cell: a = 10.769 Å, b = 10.691 Å, c = 10.802 Å, β = 90.01 °
Sr ×4 at 0.7456 0.2482 0.5036; neighbours 8 O at 2.60–2.89 Å
Sr ×4 at 0.2491 0.9996 0.2244; neighbours 8 O at 2.40–3.23 Å
Sr ×4 at 0.5066 0.7645 0.2608; neighbours 8 O at 2.40–3.13 Å
Sr ×4 at 0.5075 0.7356 0.7433; neighbours 8 O at 2.40–3.14 Å
Sr ×4 at 0.7492 0.9995 0.2795; neighbours 8 O at 2.40–3.22 Å
W ×4 at 0.2660 0.7500 0.0019; neighbours 6 O at 1.82–2.08 Å
W ×4 at 0.5068 0.0090 0.9996; neighbours 6 O at 1.85–2.11 Å
W ×4 at 0.5068 0.4908 0.0044; neighbours 6 O at 1.85–2.11 Å
O ×4 at 0.2384 0.2038 0.3373; neighbours 1 W at 1.87 Å, 4 Sr at 2.50–3.22 Å
O ×4 at 0.6226 0.8718 0.4554; neighbours 2 W at 1.85–2.08 Å, 2 Sr at 2.70 Å
O ×4 at 0.6227 0.3718 0.0487; neighbours 2 W at 1.85–2.08 Å, 2 Sr at 2.70 Å
O ×4 at 0.5977 0.9312 0.1279; neighbours 1 W at 1.89 Å, 3 Sr at 2.42–2.83 Å
O ×4 at 0.0971 0.9323 0.3758; neighbours 1 W at 1.88 Å, 3 Sr at 2.42–2.89 Å
O ×4 at 0.5786 0.1125 0.3932; neighbours 1 W at 1.90 Å, 3 Sr at 2.42–2.60 Å
O ×4 at 0.5778 0.6124 0.1109; neighbours 1 W at 1.90 Å, 3 Sr at 2.42–2.61 Å
O ×4 at 0.4135 0.8896 0.6114; neighbours 1 W at 1.91 Å, 3 Sr at 2.40–2.63 Å
O ×4 at 0.4130 0.3893 0.8928; neighbours 1 W at 1.91 Å, 3 Sr at 2.40–2.62 Å
O ×4 at 0.3950 0.0686 0.8779; neighbours 1 W at 1.89 Å, 3 Sr at 2.40–2.88 Å
O ×4 at 0.8946 0.0698 0.6259; neighbours 1 W at 1.90 Å, 3 Sr at 2.40–2.82 Å
O ×4 at 0.3749 0.8712 0.0484; neighbours 2 W at 1.82–2.11 Å, 2 Sr at 2.71–2.93 Å
O ×4 at 0.3747 0.3715 0.4555; neighbours 2 W at 1.82–2.11 Å, 2 Sr at 2.70–2.93 Å
O ×4 at 0.7385 0.2036 0.1664; neighbours 1 W at 1.87 Å, 4 Sr at 2.50–3.23 Å
Volume 310.9 Å³ per formula unit, formation energy −2.869 eV/atom

---

Sr7W4O19
Space group C2/m (No. 12), 60 atoms in the conventional cell
Cell: a = 13.638 Å, b = 5.565 Å, c = 10.390 Å, β = 98.14 °
Sr ×4 at 0.6395 0.5000 0.9518; neighbours 10 O at 2.51–2.84 Å
Sr ×4 at 0.5817 0.0000 0.1614; neighbours 10 O at 2.47–2.98 Å
Sr ×4 at 0.7066 0.5000 0.5890; neighbours 12 O at 2.63–3.02 Å
Sr ×2 at 0.0000 0.5000 0.5000; neighbours 12 O at 2.69–2.78 Å
W ×4 at 0.5371 0.5000 0.3192; neighbours 6 O at 1.83–2.01 Å
W ×4 at 0.6755 0.0000 0.7823; neighbours 6 O at 1.83–2.08 Å
O ×8 at 0.5712 0.2594 0.7148; neighbours 2 W at 1.99–2.08 Å, 4 Sr at 2.72–2.98 Å
O ×4 at 0.6013 0.0000 0.9284; neighbours 1 W at 1.94 Å, 4 Sr at 2.47–2.83 Å
O ×4 at 0.5467 0.5000 0.1435; neighbours 1 W at 1.85 Å, 4 Sr at 2.51–2.82 Å
O ×8 at 0.6226 0.2538 0.3708; neighbours 1 W at 1.83 Å, 4 Sr at 2.59–2.76 Å
O ×4 at 0.6954 0.0000 0.6111; neighbours 1 W at 1.84 Å, 4 Sr at 2.63–2.80 Å
O ×8 at 0.7583 0.7566 0.8456; neighbours 1 W at 1.83 Å, 4 Sr at 2.53–3.02 Å
O ×2 at 0.0000 0.0000 0.5000; neighbours 2 W at 2.01 Å, 4 Sr at 2.78–2.84 Å
Volume 390.3 Å³ per formula unit, formation energy −2.951 eV/atom